## Relaxed crystal structure (computed, machine-learned potential, ±0.05 eV/atom)

### Pm2HgTl
Space group Fm-3m (No. 225), 16 atoms in the conventional cell
Cell: a = 7.567 Å
Pm ×8 at 0.7500 0.7500 0.2500; neighbours 4 Hg at 3.28 Å, 4 Tl at 3.28 Å, 6 Pm at 3.78 Å
Tl ×4 at 0.5000 0.0000 0.5000; neighbours 8 Pm at 3.28 Å
Hg ×4 at 0.0000 0.0000 0.5000; neighbours 8 Pm at 3.28 Å
Volume 108.3 Å³ per formula unit, formation energy -0.603 eV/atom
Same arrangement of atoms: Sm2IrCd, Sr2ZnIn, Pm2AgGa, MgEr2Tl

## Relaxed crystal structure (±3 kJ/mol per atom)

Na2AgTiF6
Space group I4/mmm (No. 139), 20 atoms in the conventional cell
Cell: a = 6.089 Å, c = 8.475 Å
Na ×4
Ti ×2; neighbours 6 F at 1.90–1.98 Å
Ag ×2; neighbours 6 F at 2.33 Å
F ×8; neighbours 1 Ti at 1.98 Å, 1 Ag at 2.33 Å
F ×4; neighbours 1 Ti at 1.90 Å, 1 Ag at 2.34 Å
Volume 157.1 Å³ per formula unit, formation energy -2620 kJ/mol